# LGdTe4 in P4/nbm (No. 125): L = K, Rb and Cs (computed, machine-learned potential, ±0.7 kcal/mol per atom)

- KGdTe4: a 6.815 Å, c 8.582 Å, volume per formula unit 199.3 Å³, formation energy from the elements -152 kcal/mol
- RbGdTe4: a 6.823 Å, c 8.924 Å, volume per formula unit 207.7 Å³, formation energy from the elements -153 kcal/mol
- CsGdTe4: a 6.841 Å, c 9.293 Å, volume per formula unit 217.4 Å³, formation energy from the elements -157 kcal/mol

---

# CsGeL3 in R3m (No. 160): L = Cl, Br and I (±3 kJ/mol per atom)

- CsGeCl3: a 7.564 Å, c 9.331 Å, formation energy -747 kJ/mol
- CsGeBr3: a 7.808 Å, c 9.825 Å, formation energy -602 kJ/mol
- CsGeI3: a 8.270 Å, c 10.461 Å, formation energy -449 kJ/mol

---

# XHF2 in I4/mcm (No. 140): X = K, Rb and Cs (±0.05 eV per atom)

| compound | a (Å) | c (Å) | volume per formula unit (Å³) | X–F distance (Å) | formation energy (eV per formula unit) |
| --- | --- | --- | --- | --- | --- |
| KHF2 | 5.584 | 6.681 | 52.1 | 2.72 | -9.75 |
| RbHF2 | 5.811 | 7.129 | 60.2 | 2.87 | -9.70 |
| CsHF2 | 6.069 | 7.714 | 71.0 | 3.06 | -9.70 |

---

# QHO in Cmc2_1 (No. 36): Q = K, Rb and Cs (±1.2 kcal/mol per atom)

compound  a (Å)  b (Å)   c (Å)  Q–O distance (Å)  formation energy (kcal/mol)
KHO       3.902  10.510  3.933  2.65              -104
RbHO      4.088  10.809  4.186  2.81              -102
CsHO      4.279  11.297  4.457  3.01              -103